# Relaxed crystal structures (computed, ±0.05 eV/atom)

### Li2Co3O6
Space group P-1 (No. 2), 22 atoms in the conventional cell
Cell: a = 4.816 Å, b = 4.817 Å, c = 9.664 Å, α = 80.46 °, β = 85.16 °, γ = 60.03 °
Li ×2 at 0.1668 0.0831 0.2545; neighbours 6 O at 2.07–2.12 Å
Li ×2 at 0.4995 0.4139 0.2581; neighbours 6 O at 2.05–2.17 Å
Co ×2 at 0.1667 0.1693 0.9920; neighbours 6 O at 1.89 Å
Co ×2 at 0.1646 0.6648 0.5000; neighbours 6 O at 1.87–1.90 Å
Co ×1 at 0.5000 0.5000 0.0000; neighbours 6 O at 1.88 Å
Co ×1 at 0.5000 0.0000 0.5000; neighbours 6 O at 1.87–1.90 Å
O ×2 at 0.1662 0.9600 0.6039; neighbours 3 Co at 1.87–1.90 Å, 2 Li at 2.07–2.09 Å
O ×2 at 0.1737 0.8042 0.1042; neighbours 3 Co at 1.88 Å, 2 Li at 2.12–2.17 Å
O ×2 at 0.8271 0.6375 0.6057; neighbours 3 Co at 1.87–1.90 Å, 2 Li at 2.05–2.07 Å
O ×2 at 0.8382 0.4528 0.1042; neighbours 3 Co at 1.88 Å, 2 Li at 2.12–2.17 Å
O ×2 at 0.5051 0.2992 0.6038; neighbours 3 Co at 1.87–1.90 Å, 2 Li at 2.07–2.09 Å
O ×2 at 0.4870 0.1395 0.1042; neighbours 3 Co at 1.88 Å, 2 Li at 2.11–2.17 Å
Volume 95.8 Å³ per formula unit, formation energy -1.546 eV/atom

---

### Na6Bi2C4PO16
Space group P1 (No. 1), 58 atoms in the conventional cell
Cell: a = 9.796 Å, b = 10.009 Å, c = 10.186 Å, α = 61.36 °, β = 88.87 °, γ = 60.86 °
Na ×1 at 0.0563 0.5478 0.5085; neighbours 6 O at 2.30–2.78 Å
Na ×1 at 0.0434 0.8702 0.6729; neighbours 7 O at 2.35–2.70 Å
Na ×1 at 0.4289 0.5113 0.5414; neighbours 7 O at 2.24–3.02 Å
Na ×1 at 0.0520 0.4839 0.9622; neighbours 6 O at 2.26–2.50 Å
Na ×1 at 0.6972 0.1091 0.8237; neighbours 6 O at 2.25–2.55 Å
Na ×1 at 0.9056 0.3924 0.7820; neighbours 7 O at 2.27–2.84 Å
Na ×1 at 0.3239 0.1285 0.9422; neighbours 6 O at 2.21–2.59 Å
Na ×1 at 0.5524 0.4027 0.9276; neighbours 5 O at 2.28–2.62 Å
Na ×1 at 0.8288 0.9658 0.2287; neighbours 6 O at 2.28–2.93 Å
Na ×1 at 0.1922 0.0047 0.7930; neighbours 6 O at 2.29–2.58 Å
Na ×1 at 0.1915 0.9754 0.2247; neighbours 6 O at 2.27–2.54 Å
Na ×1 at 0.2019 0.6286 0.0674; neighbours 6 O at 2.33–2.60 Å
Bi ×1 at 0.1145 0.2589 0.3751; neighbours 5 O at 2.42–2.77 Å
Bi ×1 at 0.6193 0.7393 0.3714; neighbours 6 O at 2.16–2.80 Å
Bi ×1 at 0.6324 0.2477 0.3841; neighbours 6 O at 2.25–2.51 Å
Bi ×1 at 0.6188 0.7620 0.8626; neighbours 5 O at 2.42–2.76 Å
P ×1 at 0.9972 0.0063 0.9981; neighbours 4 O at 1.54 Å
P ×1 at 0.2471 0.4957 0.7585; neighbours 4 O at 1.54 Å
C ×1 at 0.8397 0.2924 0.5758; neighbours 3 O at 1.26–1.33 Å
C ×1 at 0.8410 0.3259 0.1256; neighbours 3 O at 1.27–1.29 Å
C ×1 at 0.8638 0.6916 0.1429; neighbours 3 O at 1.27–1.30 Å
C ×1 at 0.4442 0.7023 0.1676; neighbours 3 O at 1.24–1.32 Å
C ×1 at 0.8190 0.8126 0.5830; neighbours 3 O at 1.25–1.32 Å
C ×1 at 0.4033 0.1867 0.6161; neighbours 3 O at 1.27–1.30 Å
C ×1 at 0.3804 0.8169 0.5902; neighbours 3 O at 1.27–1.31 Å
C ×1 at 0.4160 0.1658 0.2008; neighbours 3 O at 1.26–1.34 Å
O ×1 at 0.0731 0.8445 0.1686; neighbours 1 P at 1.54 Å, 3 Na at 2.32–2.60 Å
O ×1 at 0.0018 0.9421 0.8858; neighbours 1 P at 1.55 Å, 4 Na at 2.30–2.56 Å
O ×1 at 0.0952 0.0966 0.9604; neighbours 1 P at 1.54 Å, 4 Na at 2.27–2.40 Å
O ×1 at 0.8190 0.1450 0.9776; neighbours 1 P at 1.55 Å, 4 Na at 2.25–2.84 Å
O ×1 at 0.9607 0.3044 0.5948; neighbours 1 C at 1.28 Å, 3 Na at 2.41–2.78 Å, 1 Bi at 2.77 Å
O ×1 at 0.8523 0.1959 0.5162; neighbours 1 C at 1.33 Å, 1 Bi at 2.25 Å, 1 Na at 2.42 Å
O ×1 at 0.9755 0.2037 0.2322; neighbours 1 C at 1.27 Å, 1 Na at 2.27 Å, 1 Bi at 2.42 Å
O ×1 at 0.7105 0.3709 0.6087; neighbours 1 C at 1.26 Å, 3 Na at 2.33–2.78 Å
O ×1 at 0.9943 0.5635 0.1443; neighbours 1 C at 1.29 Å, 2 Na at 2.31–2.43 Å, 1 Bi at 2.44 Å
O ×1 at 0.8524 0.6890 0.2712; neighbours 1 C at 1.30 Å, 1 Bi at 2.41 Å, 2 Na at 2.45–2.48 Å
O ×1 at 0.7085 0.3333 0.1511; neighbours 1 C at 1.29 Å, 1 Bi at 2.35 Å, 2 Na at 2.36–2.93 Å
O ×1 at 0.8347 0.4442 0.9910; neighbours 1 C at 1.29 Å, 2 Na at 2.34–2.44 Å, 1 Bi at 2.42 Å
O ×1 at 0.4999 0.5648 0.3106; neighbours 1 C at 1.30 Å, 1 Na at 2.32 Å, 2 Bi at 2.46–2.80 Å
O ×1 at 0.7467 0.8174 0.0187; neighbours 1 C at 1.27 Å, 1 Na at 2.41 Å, 1 Bi at 2.45 Å
O ×1 at 0.4516 0.8374 0.1506; neighbours 1 C at 1.32 Å, 1 Bi at 2.28 Å, 2 Na at 2.28–2.54 Å
O ×1 at 0.8556 0.7797 0.7167; neighbours 1 C at 1.25 Å, 2 Na at 2.37–2.50 Å, 1 Bi at 2.76 Å
O ×1 at 0.3905 0.7088 0.0537; neighbours 1 C at 1.24 Å, 2 Na at 2.33–2.58 Å
O ×1 at 0.7973 0.7074 0.5595; neighbours 1 C at 1.29 Å, 1 Bi at 2.41 Å, 2 Na at 2.46–2.49 Å
O ×1 at 0.5023 0.6848 0.7087; neighbours 1 C at 1.27 Å, 1 Na at 2.42 Å, 1 Bi at 2.54 Å
O ×1 at 0.8065 0.9551 0.4603; neighbours 1 C at 1.32 Å, 1 Bi at 2.26 Å, 2 Na at 2.32–2.70 Å
O ×1 at 0.3852 0.0747 0.7368; neighbours 1 C at 1.29 Å, 2 Na at 2.29–2.40 Å, 1 Bi at 2.44 Å
O ×1 at 0.5491 0.1528 0.6167; neighbours 1 C at 1.30 Å, 2 Na at 2.32–2.85 Å, 1 Bi at 2.39 Å
O ×1 at 0.3865 0.8367 0.4537; neighbours 1 C at 1.31 Å, 1 Bi at 2.32 Å, 2 Na at 2.35–2.74 Å
O ×1 at 0.2514 0.9349 0.5988; neighbours 1 C at 1.28 Å, 2 Na at 2.37–2.43 Å, 1 Bi at 2.51 Å
O ×1 at 0.5604 0.0146 0.2435; neighbours 1 C at 1.34 Å, 1 Bi at 2.16 Å, 1 Na at 2.44 Å
O ×1 at 0.2832 0.3250 0.4983; neighbours 1 C at 1.27 Å, 2 Na at 2.30–3.02 Å, 1 Bi at 2.59 Å
O ×1 at 0.4182 0.2850 0.2140; neighbours 1 C at 1.27 Å, 1 Bi at 2.51 Å, 1 Na at 2.58 Å
O ×1 at 0.2881 0.1848 0.1495; neighbours 1 C at 1.26 Å, 3 Na at 2.41–2.50 Å
O ×1 at 0.4259 0.3414 0.7987; neighbours 1 P at 1.55 Å, 4 Na at 2.28–2.59 Å
O ×1 at 0.1376 0.4207 0.7799; neighbours 1 P at 1.54 Å, 4 Na at 2.21–2.42 Å
O ×1 at 0.2350 0.5659 0.8666; neighbours 1 P at 1.54 Å, 4 Na at 2.33–2.62 Å
O ×1 at 0.1904 0.6508 0.5871; neighbours 1 P at 1.54 Å, 3 Na at 2.24–2.52 Å
Volume 367.6 Å³ per formula unit, formation energy -1.809 eV/atom

---

### CsTeSe3
Space group P2_1/c (No. 14), 20 atoms in the conventional cell
Cell: a = 7.321 Å, b = 6.708 Å, c = 13.378 Å, β = 95.14 °
Cs ×4 at 0.8602 0.8899 0.6418; neighbours 10 Se at 3.59–4.72 Å
Te ×4 at 0.6230 0.0627 0.8746; neighbours 3 Se at 2.61–2.89 Å
Se ×4 at 0.3434 0.0039 0.7110; neighbours 1 Se at 2.36 Å, 1 Te at 2.89 Å, 3 Cs at 3.65–4.05 Å
Se ×4 at 0.5485 0.6950 0.9198; neighbours 1 Se at 2.36 Å, 1 Te at 2.61 Å, 3 Cs at 3.63–4.72 Å
Se ×4 at 0.1179 0.5969 0.4680; neighbours 1 Se at 2.38 Å, 1 Te at 2.71 Å, 4 Cs at 3.59–4.60 Å
Volume 163.6 Å³ per formula unit, formation energy -0.558 eV/atom

---

### Al2Si2O11
Space group Cm (No. 8), 30 atoms in the conventional cell
Cell: a = 5.249 Å, b = 8.897 Å, c = 9.487 Å, β = 101.03 °
Al ×4 at 0.9758 0.1882 0.2133; neighbours 5 O at 1.70–1.95 Å
Si ×4 at 0.8889 0.6742 0.5077; neighbours 4 O at 1.61–1.63 Å
O ×4 at 0.1437 0.6984 0.0948; neighbours 2 Al at 1.85–1.89 Å
O ×2 at 0.4355 0.5000 0.2341; neighbours 2 Al at 1.70 Å
O ×4 at 0.8192 0.7008 0.3347; neighbours 1 Si at 1.63 Å, 2 Al at 1.83–1.95 Å
O ×4 at 0.0019 0.8777 0.8744; neighbours 1 O at 1.27 Å
O ×2 at 0.4568 0.5000 0.8044; neighbours 2 O at 1.27 Å
O ×2 at 0.9441 0.5000 0.5473; neighbours 2 Si at 1.61 Å
O ×4 at 0.1441 0.7707 0.5729; neighbours 2 Si at 1.61 Å
Volume 217.4 Å³ per formula unit, formation energy -2.054 eV/atom

---

### MgCo5CuO8
Space group P-1 (No. 2), 15 atoms in the conventional cell
Cell: a = 5.684 Å, b = 5.733 Å, c = 5.803 Å, α = 67.78 °, β = 63.69 °, γ = 60.44 °
Mg ×1 at 0.5000 0.5000 0.0000; neighbours 6 O at 2.00–2.17 Å
Co ×1 at 0.5000 0.0000 0.0000; neighbours 6 O at 1.88–2.00 Å
Co ×2 at 0.6933 0.5632 0.5135; neighbours 5 O at 1.90–2.24 Å
Co ×1 at 0.0000 0.0000 0.5000; neighbours 6 O at 1.99–2.35 Å
Co ×1 at 0.0000 0.5000 0.0000; neighbours 6 O at 1.89–1.97 Å
Cu ×1 at 0.0000 0.0000 0.0000; neighbours 6 O at 1.88–2.38 Å
O ×2 at 0.2592 0.7953 0.2099; neighbours 3 Co at 1.94–2.05 Å, 1 Cu at 1.96 Å, 1 Mg at 2.00 Å
O ×2 at 0.2474 0.2844 0.2220; neighbours 4 Co at 1.96–2.35 Å, 1 Mg at 2.04 Å
O ×2 at 0.2623 0.6721 0.7274; neighbours 4 Co at 1.97–2.15 Å, 1 Mg at 2.17 Å, 1 Cu at 2.38 Å
O ×2 at 0.7708 0.7949 0.1785; neighbours 3 Co at 1.88–1.90 Å, 1 Cu at 1.88 Å
Volume 144.3 Å³ per formula unit, formation energy -1.322 eV/atom

---

### MgMoF6
Space group P-1 (No. 2), 8 atoms in the conventional cell
Cell: a = 5.164 Å, b = 5.185 Å, c = 5.447 Å, α = 61.99 °, β = 61.76 °, γ = 60.46 °
Mg ×1 at 0.5000 0.5000 0.5000; neighbours 6 F at 1.94–1.99 Å
Mo ×1 at 0.0000 0.0000 0.0000; neighbours 6 F at 1.93–1.98 Å
F ×2 at 0.2530 0.8536 0.2411; neighbours 1 Mo at 1.93 Å, 1 Mg at 1.99 Å
F ×2 at 0.6518 0.2362 0.2545; neighbours 1 Mo at 1.93 Å, 1 Mg at 1.99 Å
F ×2 at 0.1441 0.3609 0.7471; neighbours 1 Mg at 1.94 Å, 1 Mo at 1.98 Å
Volume 106.3 Å³ per formula unit, formation energy -3.023 eV/atom

---

### NaMoSbO5
Space group P2_1/c (No. 14), 32 atoms in the conventional cell
Cell: a = 8.522 Å, b = 10.890 Å, c = 5.587 Å, β = 102.88 °
Na ×4 at 0.4126 0.6410 0.4661; neighbours 6 O at 2.35–2.51 Å
Sb ×4 at 0.0499 0.8393 0.1730; neighbours 4 O at 1.95–2.29 Å
Mo ×4 at 0.7014 0.5917 0.0600; neighbours 4 O at 1.74–1.82 Å
O ×4 at 0.7439 0.0440 0.7529; neighbours 1 Mo at 1.82 Å, 1 Sb at 2.13 Å, 1 Na at 2.51 Å
O ×4 at 0.4369 0.1839 0.3390; neighbours 1 Mo at 1.74 Å, 2 Na at 2.40–2.42 Å
O ×4 at 0.3731 0.0460 0.7416; neighbours 1 Mo at 1.74 Å, 2 Na at 2.38–2.40 Å
O ×4 at 0.8885 0.8296 0.5822; neighbours 1 Mo at 1.79 Å, 1 Sb at 2.29 Å
O ×4 at 0.8354 0.2603 0.5527; neighbours 2 Sb at 1.95 Å, 1 Na at 2.35 Å
Volume 126.4 Å³ per formula unit, formation energy -1.924 eV/atom

---

### Ta2CrSi6
Space group C222 (No. 21), 18 atoms in the conventional cell
Cell: a = 4.636 Å, b = 8.193 Å, c = 6.474 Å
Ta ×4 at 0.7500 0.2500 0.1640; neighbours 10 Si at 2.57–2.73 Å, 2 Ta at 3.14 Å, 2 Cr at 3.20 Å
Cr ×2 at 0.0000 0.5000 0.5000; neighbours 10 Si at 2.50–2.78 Å, 4 Ta at 3.20 Å
Si ×4 at 0.5000 0.3399 0.5000; neighbours 3 Si at 2.49–2.62 Å, 2 Ta at 2.57 Å, 3 Cr at 2.66–2.78 Å
Si ×8 at 0.2457 0.0771 0.1742; neighbours 3 Si at 2.49–2.61 Å, 1 Cr at 2.50 Å, 4 Ta at 2.61–2.73 Å
Volume 122.9 Å³ per formula unit, formation energy -0.373 eV/atom